Crystal structures (calculated, from a machine-learned potential, ±5 kJ/mol per atom)

Mn5Fe5Si6
Space group Amm2 (No. 38), 32 atoms in the conventional cell
Cell: a = 4.748 Å, b = 11.906 Å, c = 6.720 Å
Mn ×2 at 0.5000 0.0000 0.2250; neighbours 5 Si at 2.41–2.63 Å, 6 Fe at 2.77–2.88 Å, 4 Mn at 2.94 Å
Mn ×8 at 0.2500 0.3357 0.9987; neighbours 3 Mn at 2.37–2.94 Å, 6 Si at 2.39–2.42 Å, 5 Fe at 2.81–2.92 Å
Fe ×4 at 0.0000 0.3744 0.6258; neighbours 5 Si at 2.32–2.58 Å, 6 Mn at 2.81–2.90 Å, 4 Fe at 2.83–2.99 Å
Fe ×2 at 0.0000 0.0000 0.7680; neighbours 5 Si at 2.35–2.60 Å, 6 Fe at 2.83–2.89 Å, 4 Mn at 2.92 Å
Fe ×4 at 0.5000 0.1245 0.8773; neighbours 5 Si at 2.32–2.57 Å, 5 Mn at 2.77–2.90 Å, 5 Fe at 2.89–2.96 Å
Si ×4 at 0.0000 0.1965 0.8045; neighbours 5 Fe at 2.32–2.57 Å, 4 Mn at 2.40–2.42 Å
Si ×2 at 0.0000 0.5000 0.8945; neighbours 3 Fe at 2.34–2.51 Å, 6 Mn at 2.39–2.63 Å
Si ×4 at 0.5000 0.2986 0.6958; neighbours 4 Fe at 2.33–2.58 Å, 5 Mn at 2.39 Å
Si ×2 at 0.5000 0.0000 0.6107; neighbours 4 Fe at 2.32–2.60 Å, 5 Mn at 2.41–2.59 Å
Volume 189.9 Å³ per formula unit, formation energy −397 kJ/mol

Sm2Mn2Fe15
Space group R-3m (No. 166), 57 atoms in the conventional cell
Cell: a = 8.516 Å, c = 12.517 Å
Sm ×6 at 0.3333 0.6667 0.3233; neighbours 18 Fe at 3.01–3.31 Å, 1 Mn at 3.11 Å, 4 Sm at 3.92–4.92 Å
Mn ×6 at 0.3333 0.6667 0.5717; neighbours 1 Mn at 2.38 Å, 12 Fe at 2.62–2.80 Å, 1 Sm at 3.11 Å
Fe ×9 at 0.5000 0.5000 0.5000; neighbours 8 Fe at 2.45 Å, 2 Mn at 2.62 Å, 2 Sm at 3.31 Å
Fe ×18 at 0.9640 0.6307 0.3333; neighbours 9 Fe at 2.45–3.45 Å, 2 Mn at 2.80 Å, 2 Sm at 3.01 Å
Fe ×18 at 0.1662 0.8338 0.1755; neighbours 8 Fe at 2.46–2.62 Å, 1 Mn at 2.65 Å, 3 Sm at 3.08–3.23 Å
Volume 262.0 Å³ per formula unit, formation energy 72 kJ/mol

MnFeSn4
Space group I422 (No. 97), 12 atoms in the conventional cell
Cell: a = 6.555 Å, c = 5.327 Å
Mn ×2 at 0.5000 0.5000 0.0000; neighbours 2 Fe at 2.66 Å, 8 Sn at 2.80 Å
Fe ×2 at 0.5000 0.5000 0.5000; neighbours 2 Mn at 2.66 Å, 8 Sn at 2.80 Å
Sn ×8 at 0.1612 0.6612 0.2500; neighbours 2 Fe at 2.80 Å, 2 Mn at 2.80 Å, 7 Sn at 2.99–3.40 Å
Volume 114.4 Å³ per formula unit, formation energy −23 kJ/mol

Ta2MnFe
Space group P4/mmm (No. 123), 4 atoms in the conventional cell
Cell: a = 4.313 Å, c = 3.068 Å
Ta ×2 at 0.0000 0.5000 0.0000; neighbours 4 Fe at 2.65 Å, 4 Mn at 2.65 Å, 6 Ta at 3.05–3.07 Å
Mn ×1 at 0.0000 0.0000 0.5000; neighbours 8 Ta at 2.65 Å, 4 Fe at 3.05 Å, 2 Mn at 3.07 Å
Fe ×1 at 0.5000 0.5000 0.5000; neighbours 8 Ta at 2.65 Å, 4 Mn at 3.05 Å, 2 Fe at 3.07 Å
Volume 57.1 Å³ per formula unit, formation energy −63 kJ/mol

Y6Mn14Fe9
Space group Fm-3m (No. 225), 116 atoms in the conventional cell
Cell: a = 12.215 Å
Y ×24 at 0.0000 0.0000 0.2019; neighbours 8 Mn at 3.01–3.11 Å, 5 Fe at 3.09–3.64 Å, 4 Y at 3.49 Å
Mn ×24 at 0.7500 0.7500 0.5000; neighbours 4 Fe at 2.50 Å, 4 Mn at 2.68 Å, 4 Y at 3.11 Å
Mn ×32 at 0.6208 0.6208 0.3792; neighbours 4 Fe at 2.55–2.65 Å, 6 Mn at 2.68–2.95 Å, 3 Y at 3.01 Å
Fe ×4 at 0.0000 0.0000 0.5000; neighbours 8 Mn at 2.55 Å, 6 Y at 3.64 Å
Fe ×32 at 0.8220 0.8220 0.1780; neighbours 3 Fe at 2.49 Å, 6 Mn at 2.50–2.65 Å, 3 Y at 3.09 Å
Volume 455.7 Å³ per formula unit, formation energy −47 kJ/mol

YMn8Fe4
Space group I4/mmm (No. 139), 26 atoms in the conventional cell
Cell: a = 8.508 Å, c = 4.726 Å
Y ×2 at 0.0000 0.0000 0.0000; neighbours 12 Mn at 3.03–3.07 Å, 8 Fe at 3.23 Å, 2 Y at 4.73 Å
Mn ×8 at 0.8607 0.5000 0.5000; neighbours 9 Mn at 2.37–2.90 Å, 4 Fe at 2.61 Å, 1 Y at 3.07 Å
Mn ×8 at 0.2769 0.5000 0.0000; neighbours 4 Fe at 2.44 Å, 6 Mn at 2.64–2.68 Å, 2 Y at 3.03 Å
Fe ×8 at 0.2500 0.2500 0.2500; neighbours 2 Fe at 2.36 Å, 8 Mn at 2.44–2.61 Å, 2 Y at 3.23 Å
Volume 171.0 Å³ per formula unit, formation energy 16 kJ/mol

Y2Mn3Fe
Space group R-3m (No. 166), 18 atoms in the conventional cell
Cell: a = 5.323 Å, c = 13.151 Å
Y ×6 at 0.0000 0.0000 0.3740; neighbours 3 Fe at 3.12 Å, 9 Mn at 3.13 Å, 4 Y at 3.25–3.32 Å
Mn ×9 at 0.5000 0.0000 0.5000; neighbours 4 Mn at 2.66 Å, 2 Fe at 2.68 Å, 6 Y at 3.13 Å
Fe ×3 at 0.6667 0.3333 0.3333; neighbours 6 Mn at 2.68 Å, 6 Y at 3.12 Å
Volume 107.6 Å³ per formula unit, formation energy 1 kJ/mol

Mo6Fe7
Space group R-3m (No. 166), 39 atoms in the conventional cell
Cell: a = 4.757 Å, c = 25.817 Å
Fe ×18 at 0.8323 0.6645 0.0763; neighbours 5 Fe at 2.36–2.41 Å, 7 Mo at 2.62–2.85 Å
Fe ×3 at 0.0000 0.0000 0.0000; neighbours 6 Fe at 2.41 Å, 6 Mo at 2.78 Å
Mo ×6 at 0.3333 0.6667 0.3176; neighbours 4 Mo at 2.66–2.86 Å, 12 Fe at 2.74–2.85 Å
Mo ×6 at 0.6667 0.3333 0.1668; neighbours 6 Fe at 2.71 Å, 9 Mo at 2.75–3.01 Å
Mo ×6 at 0.3333 0.6667 0.1188; neighbours 8 Mo at 2.47–3.01 Å, 6 Fe at 2.62 Å
Volume 168.6 Å³ per formula unit, formation energy 62 kJ/mol